# Relaxed crystal structure (computed, ±0.03 eV/atom)

Na13Zr8Si9P3O48
Space group P1 (No. 1), 81 atoms in the conventional cell
Cell: a = 9.045 Å, b = 9.063 Å, c = 15.864 Å, α = 105.73 °, β = 90.34 °, γ = 119.85 °
Na: neighbours 5 to 8 O at 2.31–3.00 Å
Zr: neighbours 6 O at 1.97–2.24 Å
Si: neighbours 4 O at 1.61–1.64 Å
P: neighbours 4 O at 1.52–1.54 Å
O: neighbours 0 to 1 P at 1.52–1.54 Å, 1 Zr at 1.97–2.24 Å, 0 to 1 Si at 1.61–1.64 Å, 0 to 3 Na at 2.31–3.00 Å
Volume 1070.1 Å³ per formula unit, formation energy -3.083 eV/atom